Crystal structure (computed, ±3 kJ/mol per atom)

### ClO3
Space group Cc (No. 9), 32 atoms in the conventional cell
Cell: a = 5.473 Å, b = 8.443 Å, c = 9.783 Å, β = 101.12 °
Cl ×4 at 0.7522 0.9322 0.1410; neighbours 4 O at 1.43–1.49 Å
Cl ×4 at 0.2308 0.0625 0.3685; neighbours 2 O at 1.41 Å
O ×4 at 0.5196 0.9335 0.1860; neighbours 1 Cl at 1.43 Å
O ×4 at 0.8954 0.0761 0.1965; neighbours 1 Cl at 1.49 Å
O ×4 at 0.6718 0.3003 0.9375; neighbours 1 Cl at 1.41 Å
O ×4 at 0.1989 0.0857 0.9294; neighbours 1 Cl at 1.41 Å
O ×4 at 0.7114 0.0581 0.4917; neighbours 1 Cl at 1.44 Å
O ×4 at 0.3966 0.7038 0.6910; neighbours 1 Cl at 1.43 Å
Volume 55.4 Å³ per formula unit, formation energy 69 kJ/mol

ClO3 polymorphs (±0.6 kcal/mol)

1) Cc, 55.4 Å³ per formula unit, energy above the lowest 0.0 kcal/mol; a = 5.473 Å, b = 8.443 Å, c = 9.783 Å, β = 101.1 °
   Cl (0.752, 0.932, 0.141): 4 O at 1.43–1.49 Å
   Cl (0.231, 0.063, 0.368): 2 O at 1.41 Å
   O (0.520, 0.934, 0.186): 1 Cl at 1.43 Å
   O (0.895, 0.076, 0.196): 1 Cl at 1.49 Å
   O (0.672, 0.300, 0.937): 1 Cl at 1.41 Å
   O (0.199, 0.086, 0.929): 1 Cl at 1.41 Å
   O (0.711, 0.058, 0.492): 1 Cl at 1.44 Å
   O (0.397, 0.704, 0.691): 1 Cl at 1.43 Å

2) P1, 82.8 Å³ per formula unit, energy above the lowest 1.5 kcal/mol; a = 4.402 Å, b = 6.160 Å, c = 6.639 Å, α = 81.4 °, β = 74.2 °, γ = 73.6 °
   Cl (0.000, 0.680, 0.379): 1 O at 1.57 Å
   Cl (0.301, 0.163, 0.112): 1 O at 1.56 Å
   O (0.255, 0.508, 0.489): 1 Cl at 1.57 Å
   O (0.647, 0.097, 0.159): 1 Cl at 1.56 Å
   O (0.739, 0.604, 0.952): 1 O at 1.21 Å
   O (0.034, 0.061, 0.702): 1 O at 1.21 Å
   O (0.519, 0.659, 0.865): 1 O at 1.21 Å
   O (0.801, 0.170, 0.637): 1 O at 1.21 Å

Crystal structures (±0.7 kcal/mol per atom)

YSeClO3
Space group Pnma (No. 62), 24 atoms in the conventional cell
Cell: a = 7.184 Å, b = 6.903 Å, c = 8.761 Å
Y ×4 at 0.3945 0.2500 0.4607
Se ×4 at 0.2905 0.2500 0.8668
Cl ×4 at 0.0571 0.2500 0.3175
O ×8 at 0.1430 0.0732 0.9316
O ×4 at 0.2470 0.2500 0.6804
Volume 108.6 Å³ per formula unit, formation energy -321 kcal/mol

Zn2SeCl2O3
Space group Pccn (No. 56), 64 atoms in the conventional cell
Cell: a = 10.200 Å, b = 15.088 Å, c = 7.580 Å
Zn ×8 at 0.7258 0.0270 0.9002
Zn ×8 at 0.9951 0.8831 0.8456
Se ×8 at 0.9629 0.0912 0.7246
Cl ×8 at 0.9099 0.2953 0.8468
Cl ×8 at 0.7841 0.6249 0.4329
O ×8 at 0.8140 0.4430 0.1508
O ×8 at 0.5475 0.4935 0.2925
O ×8 at 0.4109 0.9165 0.5629
Volume 145.8 Å³ per formula unit, formation energy -256 kcal/mol

SiCl2O
Space group P-1 (No. 2), 16 atoms in the conventional cell
Cell: a = 5.941 Å, b = 8.061 Å, c = 8.104 Å, α = 77.57 °, β = 81.36 °, γ = 72.65 °
Si ×2 at 0.1121 0.6855 0.1125
Si ×2 at 0.9774 0.6768 0.7481
Cl ×2 at 0.7373 0.3330 0.4222
Cl ×2 at 0.7104 0.8868 0.6692
Cl ×2 at 0.1223 0.1169 0.7860
Cl ×2 at 0.5600 0.2847 0.9032
O ×2 at 0.9552 0.3090 0.0725
O ×2 at 0.8956 0.4999 0.7680
Volume 90.1 Å³ per formula unit, formation energy -194 kcal/mol

Si2Cl2O3
Space group R-3 (No. 148), 84 atoms in the conventional cell
Cell: a = 12.189 Å, c = 12.783 Å
Si ×18 at 0.1335 0.4535 0.5971
Si ×6 at 0.0000 0.0000 0.2096
Cl ×18 at 0.9847 0.2923 0.5458
Cl ×6 at 0.0000 0.0000 0.6340
O ×18 at 0.2171 0.4180 0.6719
O ×18 at 0.1169 0.1308 0.1675
Volume 137.1 Å³ per formula unit, formation energy -411 kcal/mol

Sm3Si2ClO8
Space group Pnma (No. 62), 56 atoms in the conventional cell
Cell: a = 7.003 Å, b = 17.942 Å, c = 6.235 Å
Sm ×8 at 0.4786 0.9085 0.8742
Sm ×4 at 0.8038 0.2500 0.8823
Si ×8 at 0.4693 0.5996 0.3788
Cl ×4 at 0.4450 0.7500 0.7592
O ×8 at 0.4838 0.9693 0.2143
O ×8 at 0.4571 0.8257 0.2231
O ×8 at 0.2978 0.9052 0.5502
O ×8 at 0.1558 0.6184 0.9705
Volume 195.9 Å³ per formula unit, formation energy -1148 kcal/mol

Sr2SiCl2O3
Space group I4/m (No. 87), 64 atoms in the conventional cell
Cell: a = 11.138 Å, c = 9.460 Å
Sr ×16 at 0.4182 0.2490 0.2702
Si ×8 at 0.5958 0.3174 0.0000
Cl ×8 at 0.1002 0.7458 0.0000
Cl ×4 at 0.5000 0.5000 0.7022
Cl ×4 at 0.5000 0.0000 0.2500
O ×8 at 0.4489 0.3361 0.0000
O ×16 at 0.8718 0.2454 0.6470
Volume 146.7 Å³ per formula unit, formation energy -596 kcal/mol

Sm2Cl2O
Space group P-3m1 (No. 164), 5 atoms in the conventional cell
Cell: a = 3.859 Å, c = 9.056 Å
Sm ×2 at 0.6667 0.3333 0.6504
Cl ×2 at 0.6667 0.3333 0.1630
O ×1 at 0.0000 0.0000 0.5000
Volume 116.8 Å³ per formula unit, formation energy -308 kcal/mol

SmClO
Space group P4/nmm (No. 129), 6 atoms in the conventional cell, origin choice 2
Cell: a = 3.947 Å, c = 6.695 Å
Sm ×2 at 0.7500 0.7500 0.1741
Cl ×2 at 0.7500 0.7500 0.6294
O ×2 at 0.7500 0.2500 0.0000
Volume 52.1 Å³ per formula unit, formation energy -238 kcal/mol

Crystal structure (±0.03 eV/atom)

ClO5
Space group Pnma (No. 62), 24 atoms in the conventional cell
Cell: a = 8.686 Å, b = 5.924 Å, c = 7.388 Å
Cl ×4 at 0.9128 0.7500 0.8126
O ×4 at 0.7748 0.7500 0.9119
O ×4 at 0.0457 0.7500 0.9215
O ×8 at 0.9164 0.5682 0.6760
O ×4 at 0.1767 0.2500 0.7047
Volume 95.0 Å³ per formula unit, formation energy 0.769 eV/atom

Z4Cl6O (P6_3mc), Z = Ca, Sr and Ba (±0.7 kcal/mol per atom)

| compound | a (Å) | c (Å) | volume per formula unit (Å³) | formation energy from the elements (kcal/mol) |
| --- | --- | --- | --- | --- |
| Ca4Cl6O | 8.999 | 6.811 | 238.8 | -731 |
| Sr4Cl6O | 9.406 | 7.162 | 274.3 | -754 |
| Ba4Cl6O | 9.905 | 7.520 | 319.5 | -767 |

Lowest-energy products of mixtures of solids, 0 K

PCl3 + OsCl4: no products of lower energy found

Bi2Te3 + OsTe2: no products of lower energy found

4 SnO2 + 8 EuO -> 2 Sn + 3 Eu2O3 + Eu2Sn2O7
Formation energies (kJ/mol): SnO2 -578.4; EuO -596.2; Sn 0.0; Eu2O3 -1667.0; Eu2Sn2O7 -2931.3.
ΔE = 2×(0.0) + 3×(-1667.0) + 1×(-2931.3) − 4×(-578.4) − 8×(-596.2) ≈ -849 ± 50 kJ/mol

PtS + ZnS: no products of lower energy found